Crystal structure (computed, from a machine-learned potential, ±0.7 kcal/mol per atom)

CsTbS2
Space group R-3m (No. 166), 12 atoms in the conventional cell
Cell: a = 4.074 Å, c = 23.908 Å
Cs ×3 at 0.6667 0.3333 0.3333
Tb ×3 at 0.3333 0.6667 0.1667
S ×6 at 0.6667 0.3333 0.1052
Volume 114.6 Å³ per formula unit, formation energy -197 kcal/mol

Crystal structure (±3 kJ/mol per atom)

### Cs2TeS3
Space group P2_1/c (No. 14), 48 atoms in the conventional cell
Cell: a = 9.876 Å, b = 12.532 Å, c = 16.864 Å, β = 124.73 °
Cs ×4 at 0.1959 0.9131 0.1273; neighbours 8 S at 3.42–4.47 Å
Cs ×4 at 0.3788 0.7264 0.9168; neighbours 7 S at 3.43–3.82 Å
Cs ×4 at 0.8852 0.8537 0.4075; neighbours 7 S at 3.45–3.74 Å
Cs ×4 at 0.8240 0.6338 0.1461; neighbours 8 S at 3.43–3.88 Å
Te ×4 at 0.7878 0.9690 0.1128; neighbours 3 S at 2.33 Å
Te ×4 at 0.4591 0.6123 0.2024; neighbours 3 S at 2.33 Å
S ×4 at 0.0007 0.8827 0.2507; neighbours 1 Te at 2.33 Å, 5 Cs at 3.43–3.57 Å
S ×4 at 0.0727 0.8836 0.8932; neighbours 1 Te at 2.34 Å, 5 Cs at 3.42–3.58 Å
S ×4 at 0.7471 0.6399 0.4882; neighbours 1 Te at 2.34 Å, 5 Cs at 3.54–3.71 Å
S ×4 at 0.2006 0.6380 0.1736; neighbours 1 Te at 2.33 Å, 5 Cs at 3.48–3.82 Å
S ×4 at 0.4061 0.5106 0.0712; neighbours 1 Te at 2.34 Å, 6 Cs at 3.52–4.47 Å
S ×4 at 0.5396 0.7760 0.1753; neighbours 1 Te at 2.34 Å, 4 Cs at 3.46–3.74 Å
Volume 214.4 Å³ per formula unit, formation energy −528 kJ/mol